Lowest-energy products of mixtures of solids, 0 K (computed)

Tm2S3 + Mo: no products of lower energy found
KF + Cu: no products of lower energy found
2 IrO2 + Pr2O3 ⟶ Pr2Ir2O7   -13 ± 4 kcal/mol